Reaction energies between solids at 0 K (calculated, from a machine-learned potential)

CaI2 + SrS → CaS + SrI2   -26 ± 11 kJ/mol
3 CsCl + NdBr3 → 3 CsBr + NdCl3   -64 ± 7 kJ/mol
La2O3 + Gd2Se3 → La2Se3 + Gd2O3   -114 ± 30 kJ/mol